## Solid-state reactions, energies at 0 K (computed)

2 CsBr + BaBr2 -> Cs2BaBr4   3 ± 1.2 kcal/mol
MoO3 + 2 H2O -> MoH4O5   -1 ± 7 kcal/mol
2 CuO + SO2 -> Cu2SO4   -28 ± 4 kcal/mol
SnBr4 + 2 CsBr -> Cs2SnBr6   -23 ± 1.5 kcal/mol
LiF + VF5 -> LiVF6   -7 ± 1.3 kcal/mol
SnS2 + 2 Rb2S -> Rb4SnS4   -56 ± 5 kcal/mol


CsCl + PbCl2 ⟶ CsPbCl3   -0.08 ± 0.04 eV
UO3 + 2 CdO ⟶ Cd2UO5   -0.35 ± 0.13 eV
Nb2O5 + 3 Lu2O3 ⟶ 2 Lu3NbO7   -0.18 ± 0.4 eV
BaO + Nd2O3 ⟶ BaNd2O4   -0.19 ± 0.12 eV
2 PbO2 + Sb2O3 ⟶ Pb2Sb2O7   -3.55 ± 0.18 eV
4 V2O5 + BaO ⟶ BaV8O21   -2.78 ± 0.5 eV
UO3 + 3 Y2O3 ⟶ Y6UO12   -1.93 ± 0.3 eV
3 CdSe + ZnSe ⟶ ZnCd3Se4   0.06 ± 0.2 eV


K2S + 2 SnS2 → K2Sn2S5   -34 ± 5 kcal/mol
Ag2O + 3 Na2O → 2 Na3AgO2   -27 ± 5 kcal/mol
MgO + 3 ZnO → MgZn3O4   5 ± 3 kcal/mol
EuCl3 + 2 NaCl → Na2EuCl5   3 ± 1.3 kcal/mol
4 MoO3 + La2O3 → La2Mo4O15   -71 ± 8 kcal/mol
3 Sr3N2 + 2 CrN → Sr9Cr2N8   -73 ± 15 kcal/mol
SnSe2 + Na2Se → Na2SnSe3   -12 ± 4 kcal/mol
Y2O3 + 5 K2O → 2 K5YO4   -13 ± 8 kcal/mol


3 Na2S + 7 CdS -> Na6Cd7S10   −4 ± 12 kcal/mol
InF3 + 2 SrF2 -> Sr2InF7   −7 ± 1.7 kcal/mol
4 TlI + CdI2 -> Tl4CdI6   −3 ± 1.8 kcal/mol


4 MnO + 5 CaO ⟶ Ca5Mn4O9
Formation energies (kcal/mol): MnO -94; CaO -152; Ca5Mn4O9 -1129.
ΔE = 1×(-1129) − 4×(-94) − 5×(-152) = 7 ± 7 kcal/mol

2 KCl + PtCl2 ⟶ K2PtCl4
Formation energies (kcal/mol): KCl -104.4; PtCl2 -31.7; K2PtCl4 -249.8.
ΔE = 1×(-249.8) − 2×(-104.4) − 1×(-31.7) ≈ -9 ± 1.2 kcal/mol

Cs2S + 4 As2S3 ⟶ Cs2As8S13
Formation energies (kcal/mol): Cs2S -86.3; As2S3 -21.1; Cs2As8S13 -222.7.
ΔE = 1×(-222.7) − 1×(-86.3) − 4×(-21.1) ≈ -52 ± 12 kcal/mol

2 PtO2 + In2O3 ⟶ In2Pt2O7
Formation energies (kcal/mol): PtO2 -39.6; In2O3 -222.0; In2Pt2O7 -329.2.
ΔE = 1×(-329.2) − 2×(-39.6) − 1×(-222.0) ≈ -28 ± 4 kcal/mol


3 P2O5 + Er2O3 ⟶ 2 ErP3O9   -168 ± 10 kcal/mol
Fe2O3 + 3 Eu2O3 ⟶ 2 Eu3FeO6   -8 ± 8 kcal/mol
3 Tl2O3 + TeO3 ⟶ Tl6TeO12   -34 ± 13 kcal/mol
Lu2Se3 + 3 Ce2Se3 ⟶ 2 Ce3LuSe6   -10 ± 14 kcal/mol
K2Te + Y2Te3 ⟶ 2 KYTe2   -29 ± 6 kcal/mol
3 Rb2O + Lu2O3 ⟶ 2 Rb3LuO3   -13 ± 5 kcal/mol